Relaxed crystal structures (calculated, from a machine-learned potential, ±0.03 eV/atom)

### YBi2ClO4
Space group P4/mmm (No. 123), 8 atoms in the conventional cell
Cell: a = 3.833 Å, c = 8.834 Å
Y ×1 at 0.5000 0.5000 0.0000
Bi ×2 at 0.0000 0.0000 0.2810
Cl ×1 at 0.5000 0.5000 0.5000
O ×4 at 0.5000 0.0000 0.1556
Volume 129.8 Å³ per formula unit, formation energy -2.209 eV/atom
Same arrangement of atoms: LaBi2ClO4, YbBi2BrO4, EuBi2ClO4, PrBi2BrO4

---

### Bi6PtCl10
Space group Pnma (No. 62), 136 atoms in the conventional cell
Cell: a = 16.231 Å, b = 26.607 Å, c = 8.928 Å
Bi ×8 at 0.9261 0.0748 0.6608
Bi ×8 at 0.6392 0.4906 0.8295
Bi ×4 at 0.4251 0.7500 0.7792
Bi ×8 at 0.3552 0.8213 0.1448
Bi ×8 at 0.4434 0.9325 0.7944
Bi ×8 at 0.2832 0.1787 0.2857
Bi ×4 at 0.8491 0.2500 0.8624
Pt ×4 at 0.7108 0.2500 0.0383
Pt ×4 at 0.5000 0.5000 0.0000
Cl ×8 at 0.0786 0.8200 0.9603
Cl ×8 at 0.6380 0.1793 0.3888
Cl ×8 at 0.2202 0.6734 0.3111
Cl ×8 at 0.0603 0.0773 0.8560
Cl ×4 at 0.1484 0.7500 0.6120
Cl ×8 at 0.9999 0.3447 0.4522
Cl ×8 at 0.7127 0.5671 0.9877
Cl ×8 at 0.7044 0.4054 0.0352
Cl ×8 at 0.9099 0.0635 0.1521
Cl ×4 at 0.0589 0.2500 0.7972
Cl ×8 at 0.6455 0.9920 0.3362
Volume 482.0 Å³ per formula unit, formation energy -0.823 eV/atom

---

### Bi12Rh3Cl2
Space group Fddd (No. 70), 136 atoms in the conventional cell, origin choice 2
Cell: a = 7.082 Å, b = 16.607 Å, c = 31.615 Å
Bi ×32 at 0.7483 0.5029 0.9275
Bi ×32 at 0.1667 0.4293 0.9276
Bi ×32 at 0.9119 0.6633 0.9866
Rh ×16 at 0.0000 0.5000 0.0000
Rh ×8 at 0.3750 0.3750 0.3750
Cl ×16 at 0.3750 0.6660 0.3750
Volume 464.8 Å³ per formula unit, formation energy -0.269 eV/atom

---

### Bi5S6Cl3
Space group P1 (No. 1), 56 atoms in the conventional cell
Cell: a = 11.992 Å, b = 12.041 Å, c = 12.123 Å, α = 109.24 °, β = 108.99 °, γ = 108.45 °
Bi ×1 at 0.0154 0.9057 0.3133
Bi ×1 at 0.6988 0.9532 0.1061
Bi ×1 at 0.5080 0.9453 0.6609
Bi ×1 at 0.6834 0.7991 0.3645
Bi ×1 at 0.1948 0.6089 0.3408
Bi ×1 at 0.1031 0.7001 0.9673
Bi ×1 at 0.3263 0.4859 0.0622
Bi ×1 at 0.6998 0.7167 0.6782
Bi ×1 at 0.3768 0.6312 0.7768
Bi ×1 at 0.0292 0.3337 0.4490
Bi ×1 at 0.9711 0.6680 0.5516
Bi ×1 at 0.6189 0.3297 0.2033
Bi ×1 at 0.3594 0.3544 0.3304
Bi ×1 at 0.6909 0.5848 0.0111
Bi ×1 at 0.8372 0.2730 0.0146
Bi ×1 at 0.7974 0.3901 0.6419
Bi ×1 at 0.3448 0.2484 0.6391
Bi ×1 at 0.4080 0.9725 0.3074
Bi ×1 at 0.2936 0.9888 0.8658
Bi ×1 at 0.9994 0.1409 0.6938
S ×1 at 0.1654 0.9213 0.1553
S ×1 at 0.3173 0.9294 0.4614
S ×1 at 0.8756 0.0146 0.3901
S ×1 at 0.0642 0.8277 0.8200
S ×1 at 0.3226 0.7022 0.1988
S ×1 at 0.8461 0.8327 0.0685
S ×1 at 0.5314 0.6787 0.0518
S ×1 at 0.2844 0.8030 0.6690
S ×1 at 0.5021 0.7301 0.5087
S ×1 at 0.8483 0.8494 0.5986
S ×1 at 0.5958 0.8340 0.8429
S ×1 at 0.1703 0.3851 0.1720
S ×1 at 0.8096 0.6741 0.2838
S ×1 at 0.0376 0.5202 0.6557
S ×1 at 0.5135 0.5181 0.2695
S ×1 at 0.2649 0.5028 0.5086
S ×1 at 0.7239 0.5111 0.5031
S ×1 at 0.5144 0.5038 0.7335
S ×1 at 0.9491 0.4589 0.3193
S ×1 at 0.1970 0.3402 0.7139
S ×1 at 0.8425 0.5997 0.8386
S ×1 at 0.3909 0.1727 0.1655
S ×1 at 0.1826 0.1745 0.3965
S ×1 at 0.6204 0.1332 0.0097
Cl ×1 at 0.9894 0.5957 0.1273
Cl ×1 at 0.3897 0.8772 0.0092
Cl ×1 at 0.5111 0.2483 0.5008
Cl ×1 at 0.7155 0.2067 0.3405
Cl ×1 at 0.4755 0.3356 0.9624
Cl ×1 at 0.1527 0.1665 0.9151
Cl ×1 at 0.6737 0.2859 0.8172
Cl ×1 at 0.9277 0.1432 0.1573
Cl ×1 at 0.0005 0.3693 0.8561
Cl ×1 at 0.1408 0.0063 0.6249
Cl ×1 at 0.6759 0.0511 0.5377
Cl ×1 at 0.8216 0.0665 0.8386
Volume 343.9 Å³ per formula unit, formation energy -0.479 eV/atom

---

### BiSCl
Space group Pnma (No. 62), 12 atoms in the conventional cell
Cell: a = 7.677 Å, b = 3.959 Å, c = 9.992 Å
Bi ×4 at 0.6401 0.7500 0.6322
S ×4 at 0.6807 0.2500 0.4513
Cl ×4 at 0.5205 0.7500 0.1943
Volume 75.9 Å³ per formula unit, formation energy -0.650 eV/atom

---

### Bi7S9Cl3
Space group Cm (No. 8), 38 atoms in the conventional cell
Cell: a = 21.838 Å, b = 3.879 Å, c = 11.662 Å, β = 94.95 °
Bi ×2 at 0.4529 0.0000 0.5862
Bi ×2 at 0.4078 0.0000 0.1959
Bi ×2 at 0.5985 0.0000 0.2709
Bi ×2 at 0.6124 0.5000 0.6701
Bi ×2 at 0.4699 0.5000 0.9113
Bi ×2 at 0.1930 0.0000 0.0044
Bi ×2 at 0.2782 0.5000 0.3998
S ×2 at 0.4029 0.5000 0.7177
S ×2 at 0.3918 0.5000 0.3955
S ×2 at 0.5330 0.5000 0.4977
S ×2 at 0.2030 0.5000 0.8511
S ×2 at 0.4904 0.5000 0.1780
S ×2 at 0.5414 0.0000 0.7592
S ×2 at 0.1811 0.0000 0.2810
S ×2 at 0.3935 0.0000 0.9630
S ×2 at 0.6007 0.0000 0.0500
Cl ×2 at 0.1652 0.5000 0.5348
Cl ×2 at 0.2937 0.0000 0.5600
Cl ×2 at 0.2942 0.5000 0.1490
Volume 492.2 Å³ per formula unit, formation energy -0.368 eV/atom

---

### Bi2Se4Cl7
Space group P-1 (No. 2), 52 atoms in the conventional cell
Cell: a = 10.380 Å, b = 11.573 Å, c = 13.503 Å, α = 75.83 °, β = 85.98 °, γ = 68.28 °
Bi ×2 at 0.9972 0.1737 0.6909
Bi ×2 at 0.2142 0.9504 0.0026
Bi ×2 at 0.6705 0.0646 0.4875
Bi ×2 at 0.3556 0.1652 0.1806
Se ×2 at 0.7505 0.5467 0.4250
Se ×2 at 0.8672 0.3947 0.0814
Se ×2 at 0.4016 0.3035 0.7046
Se ×2 at 0.8530 0.3858 0.3374
Se ×2 at 0.0690 0.5077 0.8089
Se ×2 at 0.5952 0.4188 0.2370
Se ×2 at 0.3630 0.4651 0.9193
Se ×2 at 0.5458 0.4203 0.6845
Cl ×2 at 0.2040 0.2361 0.0227
Cl ×2 at 0.4601 0.0168 0.6321
Cl ×2 at 0.4220 0.9155 0.1273
Cl ×2 at 0.2437 0.7786 0.4351
Cl ×2 at 0.2931 0.3993 0.1759
Cl ×2 at 0.8360 0.8684 0.7044
Cl ×2 at 0.0181 0.9364 0.8853
Cl ×2 at 0.8194 0.1047 0.3344
Cl ×2 at 0.3915 0.7882 0.9108
Cl ×2 at 0.1994 0.1558 0.7975
Cl ×2 at 0.1882 0.7534 0.1184
Cl ×2 at 0.1228 0.2077 0.5258
Cl ×2 at 0.9037 0.4123 0.6608
Cl ×2 at 0.4703 0.2706 0.4236
Volume 365.2 Å³ per formula unit, formation energy -0.662 eV/atom

---

### Bi2Se5Cl7
Space group P2_12_12_1 (No. 19), 112 atoms in the conventional cell
Cell: a = 11.813 Å, b = 11.974 Å, c = 21.855 Å
Bi ×4 at 0.3074 0.8259 0.5688
Bi ×4 at 0.9735 0.9730 0.5158
Bi ×4 at 0.6086 0.0354 0.4811
Bi ×4 at 0.2706 0.1636 0.4320
Se ×4 at 0.5950 0.1353 0.2401
Se ×4 at 0.6071 0.2781 0.1618
Se ×4 at 0.7970 0.2960 0.1564
Se ×4 at 0.8260 0.4381 0.2355
Se ×4 at 0.6523 0.4197 0.2907
Se ×4 at 0.6646 0.2420 0.3259
Se ×4 at 0.7583 0.0183 0.2170
Se ×4 at 0.8810 0.0578 0.2947
Se ×4 at 0.0047 0.1897 0.2504
Se ×4 at 0.9576 0.3455 0.3044
Cl ×4 at 0.2202 0.8194 0.6726
Cl ×4 at 0.4712 0.9432 0.6055
Cl ×4 at 0.4253 0.6537 0.6037
Cl ×4 at 0.9394 0.0311 0.6266
Cl ×4 at 0.0553 0.7803 0.5350
Cl ×4 at 0.1895 0.0392 0.5509
Cl ×4 at 0.7708 0.8697 0.5307
Cl ×4 at 0.6320 0.9821 0.3701
Cl ×4 at 0.7993 0.1412 0.4625
Cl ×4 at 0.5135 0.2250 0.4635
Cl ×4 at 0.3846 0.9547 0.4484
Cl ×4 at 0.3422 0.1476 0.3255
Cl ×4 at 0.0906 0.0623 0.4003
Cl ×4 at 0.1625 0.3464 0.3990
Volume 386.4 Å³ per formula unit, formation energy -0.617 eV/atom